# Crystal structures (computed, ±1.2 kcal/mol per atom)

V2O5
Space group P1 (No. 1), 105 atoms in the conventional cell
Cell: a = 10.463 Å, b = 12.232 Å, c = 12.538 Å, α = 87.44 °, β = 86.32 °, γ = 80.66 °
V: neighbours 4 to 6 O at 1.57–2.73 Å, 0 to 1 V at 2.65–2.83 Å
O: neighbours 1 to 3 V at 1.57–2.73 Å, 0 to 1 O at 1.42–1.47 Å
Volume 105.3 Å³ per formula unit, formation energy -347 kcal/mol

AlGe2C8PH24
Space group P-1 (No. 2), 72 atoms in the conventional cell
Cell: a = 9.079 Å, b = 9.514 Å, c = 9.588 Å, α = 78.16 °, β = 79.73 °, γ = 64.19 °
Al ×2; neighbours 2 C at 1.97 Å, 2 P at 2.44 Å
Ge ×2; neighbours 3 C at 1.94 Å, 1 P at 2.31 Å
Ge ×2; neighbours 3 C at 1.95 Å, 1 P at 2.31 Å
P ×2; neighbours 2 Ge at 2.31 Å, 2 Al at 2.44 Å
H ×2; neighbours 1 C at 1.09 Å
H ×2; neighbours 1 C at 1.09 Å
H ×2; neighbours 1 C at 1.09 Å
H ×2; neighbours 1 C at 1.09 Å
H ×2; neighbours 1 C at 1.10 Å
H ×2; neighbours 1 C at 1.09 Å
H ×2; neighbours 1 C at 1.09 Å
H ×2; neighbours 1 C at 1.09 Å
H ×2; neighbours 1 C at 1.09 Å
H ×2; neighbours 1 C at 1.09 Å
H ×2; neighbours 1 C at 1.09 Å
H ×2; neighbours 1 C at 1.09 Å
H ×2; neighbours 1 C at 1.09 Å
H ×2; neighbours 1 C at 1.09 Å
H ×2; neighbours 1 C at 1.09 Å
H ×2; neighbours 1 C at 1.09 Å
H ×2; neighbours 1 C at 1.09 Å
H ×2; neighbours 1 C at 1.09 Å
H ×2; neighbours 1 C at 1.09 Å
H ×2; neighbours 1 C at 1.09 Å
H ×2; neighbours 1 C at 1.09 Å
H ×2; neighbours 1 C at 1.10 Å
H ×2; neighbours 1 C at 1.09 Å
H ×2; neighbours 1 C at 1.09 Å
C ×2; neighbours 3 H at 1.09 Å, 1 Ge at 1.94 Å
C ×2; neighbours 3 H at 1.09 Å, 1 Ge at 1.95 Å
C ×2; neighbours 3 H at 1.09 Å, 1 Ge at 1.95 Å
C ×2; neighbours 3 H at 1.09 Å, 1 Al at 1.97 Å
C ×2; neighbours 3 H at 1.09 Å, 1 Ge at 1.95 Å
C ×2; neighbours 3 H at 1.09 Å, 1 Ge at 1.95 Å
C ×2; neighbours 3 H at 1.09 Å, 1 Al at 1.97 Å
C ×2; neighbours 3 H at 1.09 Å, 1 Ge at 1.95 Å
Volume 363.0 Å³ per formula unit, formation energy -145 kcal/mol

Ni2Al3
Space group P-3m1 (No. 164), 5 atoms in the conventional cell
Cell: a = 4.018 Å, c = 4.879 Å
Al ×1; neighbours 6 Ni at 2.43 Å, 6 Al at 2.89 Å
Al ×2; neighbours 5 Ni at 2.43–2.53 Å, 6 Al at 2.73–2.89 Å
Ni ×2; neighbours 8 Al at 2.43–2.53 Å, 3 Ni at 2.72 Å
Volume 68.2 Å³ per formula unit, formation energy -71 kcal/mol
Same arrangement of atoms: Ni2Ga3, Ni2In3, Ru2Al3, Pd2In3

NaMg6Sn
Space group Amm2 (No. 38), 16 atoms in the conventional cell
Cell: a = 5.181 Å, b = 6.411 Å, c = 11.240 Å
Na ×2; neighbours 10 Mg at 3.19–3.26 Å, 2 Sn at 3.21 Å
Mg ×4; neighbours 8 Mg at 3.16–3.24 Å, 2 Na at 3.21–3.26 Å, 2 Sn at 3.22–3.25 Å
Mg ×4; neighbours 2 Sn at 3.18 Å, 8 Mg at 3.19–3.28 Å, 2 Na at 3.19 Å
Mg ×2; neighbours 10 Mg at 3.18–3.26 Å, 2 Sn at 3.22 Å
Mg ×2; neighbours 10 Mg at 3.16–3.28 Å, 2 Na at 3.22 Å
Sn ×2; neighbours 10 Mg at 3.18–3.25 Å, 2 Na at 3.21 Å
Volume 186.7 Å³ per formula unit, formation energy -4 kcal/mol